Crystal structures (calculated, machine-learned potential, ±1.2 kcal/mol per atom)

### RbMgPO4
Space group Pna2_1 (No. 33), 28 atoms in the conventional cell
Cell: a = 8.738 Å, b = 9.268 Å, c = 5.382 Å
Rb ×4 at 0.9972 0.2195 0.2303; neighbours 11 O at 2.84–3.58 Å
Mg ×4 at 0.8127 0.5807 0.2461; neighbours 4 O at 1.90–1.94 Å
P ×4 at 0.2043 0.5833 0.2463; neighbours 4 O at 1.52 Å
O ×4 at 0.2674 0.5586 0.9829; neighbours 1 P at 1.54 Å, 1 Mg at 1.94 Å, 3 Rb at 2.88–3.53 Å
O ×4 at 0.0299 0.5808 0.2385; neighbours 1 P at 1.52 Å, 1 Mg at 1.90 Å, 3 Rb at 3.24–3.36 Å
O ×4 at 0.2574 0.7290 0.3493; neighbours 1 P at 1.53 Å, 1 Mg at 1.91 Å, 2 Rb at 2.97–3.06 Å
O ×4 at 0.7632 0.0369 0.4187; neighbours 1 P at 1.54 Å, 1 Mg at 1.93 Å, 3 Rb at 2.84–3.58 Å
Volume 109.0 Å³ per formula unit, formation energy −460 kcal/mol

---

### Rb2PdAs2
Space group Cmcm (No. 63), 20 atoms in the conventional cell
Cell: a = 6.647 Å, b = 14.603 Å, c = 6.093 Å
Rb ×4 at 0.0000 0.2065 0.2500; neighbours 2 Pd at 3.38 Å, 6 As at 3.44–3.58 Å, 8 Rb at 3.77–4.68 Å
Rb ×4 at 0.5000 0.0853 0.2500; neighbours 6 As at 3.53–3.73 Å, 6 Rb at 3.77–4.30 Å, 4 Pd at 3.86 Å
As ×8 at 0.3187 0.3918 0.2500; neighbours 1 As at 2.41 Å, 2 Pd at 2.50 Å, 6 Rb at 3.44–3.73 Å
Pd ×4 at 0.5000 0.5000 0.0000; neighbours 4 As at 2.50 Å, 2 Pd at 3.05 Å, 6 Rb at 3.38–3.86 Å
Volume 147.8 Å³ per formula unit, formation energy −66 kcal/mol

---

### Sm2Mo8O45
Space group P1 (No. 1), 55 atoms in the conventional cell
Cell: a = 9.130 Å, b = 9.700 Å, c = 10.041 Å, α = 73.71 °, β = 70.13 °, γ = 73.23 °
Sm ×1 at 0.7746 0.8544 0.7555; neighbours 9 O at 2.23–3.07 Å
Sm ×1 at 0.1734 0.1969 0.3624; neighbours 7 O at 2.27–2.63 Å
Mo ×1 at 0.4512 0.6871 0.7415; neighbours 6 O at 1.69–2.28 Å
Mo ×1 at 0.5152 0.3395 0.2447; neighbours 6 O at 1.68–2.44 Å
Mo ×1 at 0.8148 0.4947 0.6531; neighbours 6 O at 1.69–2.25 Å
Mo ×1 at 0.1532 0.5585 0.3088; neighbours 6 O at 1.68–2.39 Å
Mo ×1 at 0.2396 0.7907 0.5090; neighbours 6 O at 1.75–2.21 Å
Mo ×1 at 0.7087 0.2417 0.4888; neighbours 6 O at 1.75–2.28 Å
Mo ×1 at 0.6248 0.6076 0.4014; neighbours 6 O at 1.69–2.47 Å
Mo ×1 at 0.3141 0.4234 0.5871; neighbours 6 O at 1.68–2.44 Å
O ×1 at 0.9957 0.6029 0.9886; neighbours 2 O at 1.24–1.28 Å
O ×1 at 0.2860 0.3443 0.9786; neighbours 1 O at 1.25 Å
O ×1 at 0.9393 0.7387 0.9410; neighbours 1 O at 1.28 Å, 1 Sm at 2.60 Å
O ×1 at 0.1623 0.1708 0.1122; neighbours 1 O at 1.29 Å, 1 Sm at 2.63 Å
O ×1 at 0.2093 0.2527 0.9877; neighbours 2 O at 1.25–1.29 Å
O ×1 at 0.9184 0.5117 0.9989; neighbours 1 O at 1.24 Å
O ×1 at 0.5661 0.1052 0.9107; neighbours 1 O at 1.26 Å, 1 Sm at 3.07 Å
O ×1 at 0.6025 0.7680 0.0265; neighbours 1 O at 1.29 Å, 1 Sm at 2.67 Å
O ×1 at 0.8630 0.8990 0.4430; neighbours 1 O at 1.28 Å, 1 Sm at 2.90 Å
O ×1 at 0.0878 0.0952 0.6398; neighbours 1 O at 1.29 Å, 1 Sm at 2.60 Å
O ×1 at 0.7919 0.9045 0.3510; neighbours 2 O at 1.25–1.28 Å
O ×1 at 0.1758 0.1055 0.7121; neighbours 2 O at 1.24–1.29 Å
O ×1 at 0.5393 0.8180 0.7661; neighbours 1 Mo at 1.79 Å, 1 Sm at 2.24 Å
O ×1 at 0.4259 0.2114 0.2198; neighbours 1 Mo at 1.78 Å, 1 Sm at 2.28 Å
O ×1 at 0.8384 0.6181 0.7406; neighbours 1 Mo at 1.77 Å, 1 Sm at 2.23 Å
O ×1 at 0.1130 0.4303 0.2381; neighbours 1 Mo at 1.77 Å, 1 Sm at 2.27 Å
O ×1 at 0.0512 0.8038 0.6359; neighbours 1 Mo at 1.75 Å, 1 Sm at 2.37 Å
O ×1 at 0.9037 0.2269 0.3747; neighbours 1 Mo at 1.75 Å, 1 Sm at 2.36 Å
O ×1 at 0.2867 0.6779 0.8833; neighbours 1 Mo at 1.69 Å
O ×1 at 0.6797 0.3488 0.1044; neighbours 1 Mo at 1.68 Å
O ×1 at 0.3437 0.8506 0.5995; neighbours 2 Mo at 1.81–2.07 Å
O ×1 at 0.6158 0.1784 0.3890; neighbours 2 Mo at 1.82–2.05 Å
O ×1 at 0.5843 0.5151 0.7865; neighbours 2 Mo at 1.80–2.06 Å
O ×1 at 0.3780 0.5173 0.1994; neighbours 2 Mo at 1.86–1.95 Å
O ×1 at 0.6602 0.6794 0.5364; neighbours 3 Mo at 1.84–2.28 Å
O ×1 at 0.2763 0.3429 0.4495; neighbours 3 Mo at 1.93–2.44 Å, 1 Sm at 2.38 Å
O ×1 at 0.8796 0.3239 0.7420; neighbours 1 Mo at 1.69 Å
O ×1 at 0.0878 0.7250 0.2157; neighbours 1 Mo at 1.68 Å
O ×1 at 0.9746 0.5221 0.4833; neighbours 2 Mo at 1.84–1.97 Å
O ×1 at 0.2047 0.9488 0.3762; neighbours 1 Mo at 1.76 Å, 1 Sm at 2.31 Å
O ×1 at 0.7405 0.0938 0.6323; neighbours 1 Mo at 1.76 Å, 1 Sm at 2.29 Å
O ×1 at 0.3839 0.5888 0.6086; neighbours 4 Mo at 1.98–2.47 Å
O ×1 at 0.5558 0.4363 0.3855; neighbours 4 Mo at 2.00–2.44 Å
O ×1 at 0.4731 0.7481 0.3461; neighbours 2 Mo at 1.76–2.21 Å
O ×1 at 0.4588 0.2791 0.6454; neighbours 2 Mo at 1.75–2.28 Å
O ×1 at 0.7103 0.4138 0.5427; neighbours 3 Mo at 1.90–2.14 Å
O ×1 at 0.2254 0.6198 0.4488; neighbours 3 Mo at 1.97–2.15 Å
O ×1 at 0.7876 0.6174 0.2581; neighbours 1 Mo at 1.69 Å
O ×1 at 0.1502 0.4156 0.7286; neighbours 1 Mo at 1.68 Å
O ×1 at 0.8451 0.9723 0.2251; neighbours 1 O at 1.25 Å
O ×1 at 0.1480 0.0391 0.8402; neighbours 1 O at 1.24 Å
O ×1 at 0.3715 0.9076 0.0204; neighbours 1 O at 1.25 Å
O ×1 at 0.8099 0.0262 0.9142; neighbours 1 O at 1.27 Å, 1 Sm at 2.75 Å
O ×1 at 0.4498 0.7908 0.0757; neighbours 2 O at 1.25–1.29 Å
O ×1 at 0.6797 0.1200 0.9460; neighbours 2 O at 1.26–1.27 Å
Volume 784.0 Å³ per formula unit, formation energy −1677 kcal/mol

---

### K2Mn3V2CO11
Space group P6_3/m (No. 176), 38 atoms in the conventional cell
Cell: a = 5.174 Å, c = 22.300 Å
K ×4 at 0.3333 0.6667 0.1582; neighbours 9 O at 2.76–2.99 Å
Mn ×4 at 0.6667 0.3333 0.0044; neighbours 6 O at 2.13–2.18 Å
Mn ×2 at 0.0000 0.0000 0.2500; neighbours 5 O at 2.11–2.14 Å
V ×4 at 0.0000 0.0000 0.0798; neighbours 4 O at 1.69–1.73 Å
C ×2 at 0.6667 0.3333 0.2500; neighbours 3 O at 1.29 Å
O ×4 at 0.0000 0.0000 0.1555; neighbours 1 V at 1.69 Å, 1 Mn at 2.11 Å, 3 K at 2.99 Å
O ×6 at 0.9339 0.5573 0.2500; neighbours 1 C at 1.29 Å, 1 Mn at 2.14 Å, 2 K at 2.76 Å
O ×12 at 0.0112 0.6890 0.0549; neighbours 1 V at 1.73 Å, 2 Mn at 2.13–2.18 Å, 1 K at 2.88 Å
Volume 258.5 Å³ per formula unit, formation energy −993 kcal/mol